Crystal structure (calculated, ±0.03 eV per atom)

### Li4MnF6
Space group P-3m1 (No. 164), 33 atoms in the conventional cell
Cell: a = 8.623 Å, c = 4.807 Å
Li ×6 at 0.3146 0.0000 0.0000; neighbours 6 F at 1.93–2.09 Å
Li ×6 at 0.3485 0.0000 0.5000; neighbours 6 F at 1.93–2.08 Å
Mn ×2 at 0.3333 0.6667 0.9920; neighbours 6 F at 2.11 Å
Mn ×1 at 0.0000 0.0000 0.5000; neighbours 6 F at 2.11 Å
F ×6 at 0.1201 0.2403 0.7299; neighbours 4 Li at 1.96–2.03 Å, 1 Mn at 2.11 Å
F ×6 at 0.2129 0.4257 0.2257; neighbours 4 Li at 1.93–2.08 Å, 1 Mn at 2.12 Å
F ×6 at 0.0934 0.5467 0.7588; neighbours 4 Li at 1.93–2.09 Å, 1 Mn at 2.11 Å
Volume 103.2 Å³ per formula unit, formation energy -34.20 eV per formula unit